Crystal structure (computed, ±0.03 eV per atom)

Li2Cu3F8
Space group Cc (No. 9), 52 atoms in the conventional cell
Cell: a = 6.221 Å, b = 10.278 Å, c = 8.925 Å, β = 90.34 °
Li ×4; neighbours 6 F at 1.88–2.23 Å
Li ×4; neighbours 4 F at 1.90–2.01 Å
Cu ×4; neighbours 6 F at 1.86–2.26 Å
Cu ×4; neighbours 6 F at 1.88–2.30 Å
Cu ×4; neighbours 6 F at 1.90–2.26 Å
F ×4; neighbours 2 Cu at 1.86–2.19 Å, 1 Li at 1.88 Å
F ×4; neighbours 2 Cu at 1.90–2.26 Å, 2 Li at 1.91–2.11 Å
F ×4; neighbours 2 Cu at 1.89–2.26 Å, 2 Li at 1.90–2.22 Å
F ×4; neighbours 1 Li at 1.91 Å, 3 Cu at 1.94–2.30 Å
F ×4; neighbours 3 Cu at 1.90–2.20 Å
F ×4; neighbours 2 Cu at 1.91–1.95 Å, 1 Li at 2.13 Å
F ×4; neighbours 2 Cu at 1.96 Å, 2 Li at 2.01–2.23 Å
F ×4; neighbours 2 Cu at 1.88–2.18 Å, 1 Li at 1.94 Å
Volume 142.6 Å³ per formula unit, formation energy -29.01 eV per formula unit

* * *

Crystal structure (±3 kJ/mol per atom)

MgCu2O4F2
Space group Pm (No. 6), 9 atoms in the conventional cell
Cell: a = 6.280 Å, b = 2.976 Å, c = 6.331 Å, β = 109.12 °
Mg ×1; neighbours 4 F at 1.93–1.99 Å, 2 O at 2.10 Å
Cu ×1; neighbours 4 O at 1.92–1.97 Å, 1 F at 2.35 Å
Cu ×1; neighbours 4 O at 1.92–1.97 Å
O ×1; neighbours 1 O at 1.44 Å, 2 Cu at 1.92 Å
O ×1; neighbours 1 O at 1.44 Å, 2 Cu at 1.92 Å
O ×1; neighbours 1 O at 1.44 Å, 2 Cu at 1.97 Å, 1 Mg at 2.10 Å
O ×1; neighbours 1 O at 1.44 Å, 2 Cu at 1.97 Å, 1 Mg at 2.11 Å
F ×1; neighbours 2 Mg at 1.93 Å
F ×1; neighbours 2 Mg at 1.99 Å, 1 Cu at 2.35 Å
Volume 111.8 Å³ per formula unit, formation energy -1216 kJ/mol